Relaxed crystal structure (computed, ±0.03 eV/atom)

### MgCuMn4O8
Space group P1 (No. 1), 14 atoms in the conventional cell
Cell: a = 5.797 Å, b = 5.885 Å, c = 5.955 Å, α = 119.08 °, β = 117.47 °, γ = 91.80 °
Mg ×1; neighbours 4 O at 1.96–2.02 Å
Mn ×1; neighbours 6 O at 1.93–2.18 Å
Mn ×1; neighbours 4 O at 1.99–2.05 Å
Mn ×1; neighbours 6 O at 1.90–2.17 Å
Mn ×1; neighbours 6 O at 1.89–1.96 Å
Cu ×1; neighbours 6 O at 1.96–2.31 Å
O ×1; neighbours 3 Mn at 1.91–2.01 Å, 1 Cu at 2.29 Å
O ×1; neighbours 2 Mn at 1.96 Å, 1 Mg at 2.02 Å, 1 Cu at 2.03 Å
O ×1; neighbours 2 Mn at 1.93–1.97 Å, 1 Cu at 1.96 Å, 1 Mg at 1.98 Å
O ×1; neighbours 3 Mn at 1.90–2.18 Å, 1 Mg at 1.96 Å
O ×1; neighbours 4 Mn at 1.89–2.17 Å
O ×1; neighbours 3 Mn at 1.93–2.02 Å, 1 Cu at 1.96 Å
O ×1; neighbours 3 Mn at 1.94–2.05 Å, 1 Cu at 2.03 Å
O ×1; neighbours 2 Mn at 1.90 Å, 1 Mg at 1.97 Å, 1 Cu at 2.31 Å
Volume 148.7 Å³ per formula unit, formation energy -2.000 eV/atom


Relaxed crystal structures (±0.05 eV per atom)

### MgTi11O20
Space group P2_1/m (No. 11), 64 atoms in the conventional cell
Cell: a = 7.532 Å, b = 9.911 Å, c = 10.517 Å, β = 109.29 °
Mg ×2 at 0.6548 0.2500 0.7661; neighbours 6 O at 2.02–2.16 Å
Ti ×4 at 0.6797 0.9369 0.7286; neighbours 6 O at 1.98–2.07 Å
Ti ×2 at 0.3430 0.7500 0.7344; neighbours 6 O at 1.96–2.11 Å
Ti ×4 at 0.3190 0.0665 0.7744; neighbours 6 O at 1.88–2.15 Å
Ti ×4 at 0.1846 0.5644 0.9823; neighbours 6 O at 1.82–2.15 Å
Ti ×2 at 0.1480 0.2500 0.0219; neighbours 6 O at 1.97–2.10 Å
Ti ×4 at 0.1830 0.9385 0.4784; neighbours 6 O at 1.78–2.17 Å
Ti ×2 at 0.1535 0.2500 0.5238; neighbours 6 O at 1.90–2.07 Å
O ×4 at 0.7271 0.3868 0.6501; neighbours 2 Ti at 1.78–2.01 Å, 1 Mg at 2.02 Å
O ×4 at 0.3931 0.9289 0.6424; neighbours 4 Ti at 1.92–2.15 Å
O ×2 at 0.6319 0.7500 0.7976; neighbours 4 Ti at 2.05 Å
O ×2 at 0.3607 0.2500 0.6905; neighbours 3 Ti at 1.92–2.09 Å, 1 Mg at 2.09 Å
O ×4 at 0.6026 0.0654 0.8568; neighbours 3 Ti at 1.91–2.07 Å, 1 Mg at 2.16 Å
O ×4 at 0.2741 0.6190 0.8498; neighbours 3 Ti at 1.82–2.07 Å
O ×4 at 0.2256 0.1147 0.9136; neighbours 3 Ti at 1.88–1.98 Å
O ×4 at 0.9131 0.5705 0.8945; neighbours 4 Ti at 1.95–2.15 Å
O ×2 at 0.1362 0.7500 0.0466; neighbours 3 Ti at 2.02 Å, 1 Mg at 2.08 Å
O ×4 at 0.2229 0.3808 0.4170; neighbours 3 Ti at 1.90–1.98 Å
O ×4 at 0.9127 0.5738 0.3958; neighbours 4 Ti at 1.93–2.17 Å
O ×2 at 0.1261 0.7500 0.5502; neighbours 4 Ti at 1.99–2.11 Å
Volume 370.5 Å³ per formula unit, formation energy -102.42 eV per formula unit

### MnCu2Sn
Space group Fm-3m (No. 225), 16 atoms in the conventional cell
Cell: a = 6.203 Å
Mn ×4 at 0.0000 0.0000 0.0000; neighbours 8 Cu at 2.69 Å, 6 Sn at 3.10 Å
Cu ×8 at 0.2500 0.2500 0.7500; neighbours 4 Mn at 2.69 Å, 4 Sn at 2.69 Å, 6 Cu at 3.10 Å
Sn ×4 at 0.0000 0.0000 0.5000; neighbours 8 Cu at 2.69 Å, 6 Mn at 3.10 Å
Volume 59.7 Å³ per formula unit, formation energy -0.18 eV per formula unit

### BC5
Space group Imm2 (No. 44), 12 atoms in the conventional cell
Cell: a = 2.478 Å, b = 7.697 Å, c = 3.743 Å
B ×2 at 0.0000 0.0000 0.0192; neighbours 4 C at 1.60–1.70 Å
C ×4 at 0.0000 0.8271 0.7840; neighbours 3 C at 1.54–1.55 Å, 1 B at 1.60 Å
C ×4 at 0.5000 0.8310 0.5417; neighbours 4 C at 1.52–1.55 Å
C ×2 at 0.0000 0.5000 0.8298; neighbours 2 C at 1.52 Å, 2 B at 1.70 Å
Volume 35.7 Å³ per formula unit, formation energy 1.13 eV per formula unit

### Na4MgTiSi2SO12
Space group Cc (No. 9), 84 atoms in the conventional cell
Cell: a = 15.040 Å, b = 8.965 Å, c = 8.879 Å, β = 124.56 °
Na ×4 at 0.9716 0.3930 0.2445; neighbours 8 O at 2.39–3.02 Å
Na ×4 at 0.3273 0.4385 0.8906; neighbours 8 O at 2.33–3.04 Å
Na ×4 at 0.1981 0.9330 0.6157; neighbours 7 O at 2.24–2.90 Å
Na ×4 at 0.2527 0.2478 0.4942; neighbours 6 O at 2.34–2.44 Å
Mg ×4 at 0.3964 0.2475 0.3547; neighbours 6 O at 1.95–2.25 Å
Ti ×4 at 0.1020 0.2285 0.6409; neighbours 6 O at 1.79–2.32 Å
Si ×4 at 0.9954 0.0479 0.2545; neighbours 4 O at 1.57–1.69 Å
Si ×4 at 0.3505 0.1066 0.9593; neighbours 4 O at 1.57–1.69 Å
S ×4 at 0.1463 0.5951 0.5350; neighbours 4 O at 1.45–1.48 Å
O ×4 at 0.4285 0.4455 0.2994; neighbours 1 Si at 1.57 Å, 1 Mg at 1.97 Å, 2 Na at 2.33–3.04 Å
O ×4 at 0.5391 0.1336 0.4837; neighbours 1 S at 1.45 Å, 1 Mg at 2.04 Å, 2 Na at 2.78–3.02 Å
O ×4 at 0.3433 0.1435 0.1255; neighbours 1 Si at 1.57 Å, 1 Mg at 1.95 Å, 2 Na at 2.24–2.75 Å
O ×4 at 0.0730 0.0637 0.7199; neighbours 1 Si at 1.69 Å, 1 Ti at 1.79 Å, 2 Na at 2.78–2.90 Å
O ×4 at 0.9691 0.3251 0.5088; neighbours 1 Si at 1.69 Å, 1 Ti at 1.86 Å, 2 Na at 2.44–2.95 Å
O ×4 at 0.1606 0.3634 0.8885; neighbours 1 S at 1.48 Å, 1 Ti at 2.21 Å, 1 Na at 2.59 Å
O ×4 at 0.4220 0.3417 0.5880; neighbours 1 Si at 1.59 Å, 1 Mg at 2.06 Å, 3 Na at 2.34–2.48 Å
O ×4 at 0.3394 0.0699 0.4250; neighbours 1 Si at 1.60 Å, 1 Mg at 2.07 Å, 3 Na at 2.33–2.39 Å
O ×4 at 0.2255 0.3310 0.2091; neighbours 1 S at 1.47 Å, 1 Mg at 2.25 Å, 3 Na at 2.44–2.53 Å
O ×4 at 0.0888 0.1459 0.4346; neighbours 1 Si at 1.66 Å, 1 Ti at 1.88 Å, 3 Na at 2.39–2.74 Å
O ×4 at 0.1618 0.4313 0.5587; neighbours 1 S at 1.48 Å, 1 Ti at 2.32 Å, 3 Na at 2.41–2.65 Å
O ×4 at 0.2586 0.1949 0.7694; neighbours 1 Si at 1.65 Å, 1 Ti at 1.97 Å, 3 Na at 2.39–2.61 Å
Volume 246.5 Å³ per formula unit, formation energy -55.06 eV per formula unit

### P4S3I2
Space group P-1 (No. 2), 36 atoms in the conventional cell
Cell: a = 7.220 Å, b = 7.256 Å, c = 19.392 Å, α = 94.63 °, β = 90.51 °, γ = 90.68 °
P ×2 at 0.3971 0.7208 0.5410; neighbours 1 S at 2.12 Å, 1 P at 2.21 Å, 1 I at 2.48 Å
P ×2 at 0.9621 0.4488 0.6036; neighbours 1 S at 2.12 Å, 1 P at 2.21 Å, 1 I at 2.48 Å
P ×2 at 0.4313 0.5162 0.6184; neighbours 2 S at 2.10–2.14 Å, 1 P at 2.21 Å
P ×2 at 0.0471 0.7165 0.6576; neighbours 2 S at 2.09–2.13 Å, 1 P at 2.21 Å
P ×2 at 0.7128 0.6167 0.0418; neighbours 1 S at 2.12 Å, 1 P at 2.21 Å, 1 I at 2.48 Å
P ×2 at 0.4385 0.0643 0.0999; neighbours 1 S at 2.12 Å, 1 P at 2.21 Å, 1 I at 2.48 Å
P ×2 at 0.4895 0.6026 0.1182; neighbours 2 S at 2.10–2.14 Å, 1 P at 2.21 Å
P ×2 at 0.6910 0.9957 0.1576; neighbours 2 S at 2.09–2.13 Å, 1 P at 2.21 Å
S ×2 at 0.1333 0.8326 0.5654; neighbours 2 P at 2.12 Å
S ×2 at 0.2198 0.3379 0.5715; neighbours 2 P at 2.12–2.14 Å
S ×2 at 0.2977 0.6485 0.7039; neighbours 2 P at 2.09 Å
S ×2 at 0.8264 0.8850 0.0664; neighbours 2 P at 2.12 Å
S ×2 at 0.3264 0.7992 0.0693; neighbours 2 P at 2.12–2.14 Å
S ×2 at 0.6041 0.7592 0.2041; neighbours 2 P at 2.09 Å
I ×2 at 0.6092 0.9567 0.5987; neighbours 1 P at 2.48 Å
I ×2 at 0.8974 0.2884 0.7091; neighbours 1 P at 2.48 Å
I ×2 at 0.9325 0.4193 0.1000; neighbours 1 P at 2.48 Å
I ×2 at 0.2486 0.1560 0.2028; neighbours 1 P at 2.48 Å
Volume 253.1 Å³ per formula unit, formation energy -1.47 eV per formula unit

### IrCl2
Space group P4_2/mnm (No. 136), 6 atoms in the conventional cell
Cell: a = 5.568 Å, c = 3.775 Å
Ir ×2 at 0.5000 0.5000 0.0000; neighbours 6 Cl at 2.40–2.44 Å
Cl ×4 at 0.8045 0.8045 0.0000; neighbours 3 Ir at 2.40–2.44 Å
Volume 58.5 Å³ per formula unit, formation energy -0.14 eV per formula unit

### ScAgAu2
Space group I4/mmm (No. 139), 8 atoms in the conventional cell
Cell: a = 4.642 Å, c = 6.541 Å
Sc ×2 at 0.5000 0.5000 0.0000; neighbours 8 Au at 2.84 Å, 6 Ag at 3.27 Å
Ag ×2 at 0.5000 0.5000 0.5000; neighbours 8 Au at 2.84 Å, 6 Sc at 3.27 Å
Au ×4 at 0.5000 0.0000 0.7500; neighbours 4 Ag at 2.84 Å, 4 Sc at 2.84 Å, 6 Au at 3.27 Å
Volume 70.5 Å³ per formula unit, formation energy -2.01 eV per formula unit

### RbMg
Space group Amm2 (No. 38), 12 atoms in the conventional cell
Cell: a = 4.866 Å, b = 4.130 Å, c = 31.108 Å
Rb ×2 at 0.0000 0.0000 0.0360; neighbours 6 Mg at 3.84–4.51 Å, 6 Rb at 4.13–4.87 Å
Rb ×2 at 0.0000 0.0000 0.2780; neighbours 4 Mg at 3.95–4.08 Å, 8 Rb at 4.13–5.08 Å
Rb ×2 at 0.5000 0.5000 0.4050; neighbours 10 Rb at 4.13–5.08 Å
Mg ×2 at 0.0000 0.5000 0.1649; neighbours 6 Mg at 3.07–3.22 Å, 4 Rb at 4.08–4.51 Å
Mg ×2 at 0.5000 0.5000 0.1047; neighbours 4 Mg at 3.07 Å, 4 Rb at 3.84 Å
Mg ×2 at 0.5000 0.0000 0.1780; neighbours 6 Mg at 3.08–3.22 Å, 2 Rb at 3.95 Å
Volume 104.2 Å³ per formula unit, formation energy 0.41 eV per formula unit